## Crystal structures (calculated, from a machine-learned potential, ±0.03 eV/atom)

### RbCrV2O7
Space group P2/c (No. 13), 22 atoms in the conventional cell
Cell: a = 8.148 Å, b = 4.879 Å, c = 6.873 Å, β = 101.02 °
Rb ×2 at 0.5000 0.6083 0.7500; neighbours 12 O at 2.87–3.34 Å
V ×4 at 0.8311 0.0060 0.1195; neighbours 6 O at 1.61–2.39 Å
Cr ×2 at 0.0000 0.5000 0.5000; neighbours 6 O at 1.96–2.00 Å
O ×2 at 0.0000 0.7093 0.2500; neighbours 2 Cr at 2.00 Å, 2 V at 2.08 Å
O ×4 at 0.2122 0.6769 0.9824; neighbours 1 V at 1.71 Å, 1 Cr at 1.96 Å, 2 Rb at 3.03–3.10 Å
O ×4 at 0.1087 0.8399 0.6143; neighbours 3 V at 1.94–2.39 Å, 1 Cr at 1.97 Å, 1 Rb at 3.34 Å
O ×4 at 0.3495 0.8738 0.3793; neighbours 1 V at 1.61 Å, 3 Rb at 2.87–3.02 Å
Volume 134.1 Å³ per formula unit, formation energy -2.432 eV/atom

### CrReO4
Space group Immm (No. 71), 24 atoms in the conventional cell
Cell: a = 5.670 Å, b = 6.444 Å, c = 6.715 Å
Cr ×2 at 0.5000 0.0000 0.0000; neighbours 6 O at 1.88–1.96 Å
Cr ×2 at 0.5000 0.5000 0.5000; neighbours 6 O at 1.91–2.08 Å
Re ×4 at 0.2727 0.0000 0.5000; neighbours 6 O at 1.91–2.00 Å, 1 Re at 2.58 Å
O ×4 at 0.0000 0.0000 0.6898; neighbours 2 Re at 2.00 Å, 1 Cr at 2.08 Å
O ×4 at 0.5000 0.0000 0.7193; neighbours 1 Cr at 1.88 Å, 2 Re at 1.96 Å
O ×8 at 0.2560 0.7046 0.5000; neighbours 1 Re at 1.91 Å, 2 Cr at 1.91–1.96 Å
Volume 61.3 Å³ per formula unit, formation energy -1.892 eV/atom

### CrRe2O6
Space group P4_2/mnm (No. 136), 18 atoms in the conventional cell
Cell: a = 4.695 Å, c = 8.406 Å
Cr ×2 at 0.0000 0.0000 0.5000; neighbours 6 O at 1.86–1.96 Å
Re ×4 at 0.0000 0.0000 0.8477; neighbours 6 O at 1.95–2.01 Å, 1 Re at 2.56 Å
O ×4 at 0.7206 0.2794 0.5000; neighbours 1 Cr at 1.86 Å, 2 Re at 1.95 Å
O ×8 at 0.7016 0.2984 0.8305; neighbours 1 Cr at 1.96 Å, 2 Re at 1.99–2.01 Å
Volume 92.6 Å³ per formula unit, formation energy -1.748 eV/atom

## Crystal structures (±3 kJ/mol per atom)

CrSbO4
Space group Imma (No. 74), 24 atoms in the conventional cell
Cell: a = 5.877 Å, b = 6.138 Å, c = 8.471 Å
Cr ×4 at 0.2500 0.2500 0.7500; neighbours 6 O at 1.99–2.03 Å
Sb ×4 at 0.0000 0.5000 0.5000; neighbours 6 O at 1.96–2.03 Å
O ×8 at 0.0000 0.4662 0.7296; neighbours 1 Sb at 1.96 Å, 2 Cr at 1.99 Å
O ×8 at 0.7250 0.7500 0.0114; neighbours 1 Cr at 2.03 Å, 2 Sb at 2.03 Å
Volume 76.4 Å³ per formula unit, formation energy −1021 kJ/mol

CrSbO4
Space group Cmmm (No. 65), 12 atoms in the conventional cell
Cell: a = 6.357 Å, b = 6.531 Å, c = 3.068 Å
Cr ×2 at 0.0000 0.0000 0.5000; neighbours 6 O at 1.97–1.99 Å
Sb ×2 at 0.0000 0.5000 0.0000; neighbours 6 O at 1.94–1.99 Å
O ×4 at 0.1948 0.0000 0.0000; neighbours 1 Sb at 1.94 Å, 2 Cr at 1.97 Å
O ×4 at 0.0000 0.3049 0.5000; neighbours 1 Cr at 1.99 Å, 2 Sb at 1.99 Å
Volume 63.7 Å³ per formula unit, formation energy −1148 kJ/mol

CrSbO4
Space group I-4m2 (No. 119), 12 atoms in the conventional cell
Cell: a = 3.888 Å, c = 9.406 Å
Cr ×2 at 0.0000 0.5000 0.7500; neighbours 6 O at 1.98 Å
Sb ×2 at 0.5000 0.5000 0.0000; neighbours 6 O at 1.94–1.98 Å
O ×4 at 0.0000 0.5000 0.5397; neighbours 1 Cr at 1.98 Å, 2 Sb at 1.98 Å
O ×4 at 0.0000 0.0000 0.7067; neighbours 1 Sb at 1.94 Å, 2 Cr at 1.99 Å
Volume 71.1 Å³ per formula unit, formation energy −1086 kJ/mol

Cr5Sb3O16
Space group Cm (No. 8), 48 atoms in the conventional cell
Cell: a = 10.274 Å, b = 5.955 Å, c = 8.848 Å, β = 90.49 °
Cr ×4 at 0.0840 0.2489 0.2064; neighbours 6 O at 1.91–1.99 Å
Cr ×2 at 0.1578 0.5000 0.4825; neighbours 6 O at 1.91–2.06 Å
Cr ×2 at 0.6690 0.5000 0.7104; neighbours 6 O at 1.97–2.00 Å
Cr ×2 at 0.8303 0.5000 0.9911; neighbours 6 O at 1.98–2.01 Å
Sb ×2 at 0.3323 0.5000 0.2111; neighbours 6 O at 1.97–2.01 Å
Sb ×4 at 0.9178 0.2510 0.7111; neighbours 6 O at 1.93–2.01 Å
O ×4 at 0.0800 0.2503 0.6016; neighbours 1 Sb at 1.93 Å, 2 Cr at 1.99 Å
O ×2 at 0.0276 0.5000 0.3272; neighbours 3 Cr at 1.91–1.93 Å
O ×2 at 0.1671 0.5000 0.0940; neighbours 1 Sb at 1.98 Å, 2 Cr at 1.99 Å
O ×2 at 0.5019 0.5000 0.3159; neighbours 2 Cr at 1.97 Å, 1 Sb at 1.97 Å
O ×2 at 0.5015 0.5000 0.8239; neighbours 2 Sb at 1.99 Å, 1 Cr at 2.00 Å
O ×4 at 0.2338 0.2832 0.3405; neighbours 2 Cr at 1.95–1.97 Å, 1 Sb at 2.01 Å
O ×2 at 0.6687 0.5000 0.1128; neighbours 3 Cr at 1.91–1.99 Å
O ×2 at 0.3321 0.5000 0.6002; neighbours 2 Sb at 1.99 Å, 1 Cr at 2.06 Å
O ×4 at 0.7632 0.2840 0.8400; neighbours 2 Cr at 1.97 Å, 1 Sb at 1.97 Å
O ×2 at 0.8345 0.5000 0.5926; neighbours 1 Cr at 2.00 Å, 2 Sb at 2.00 Å
O ×4 at 0.9193 0.2536 0.1040; neighbours 2 Cr at 1.91–1.99 Å, 1 Sb at 2.00 Å
O ×2 at 0.9801 0.5000 0.8467; neighbours 2 Sb at 2.01 Å, 1 Cr at 2.01 Å
Volume 270.6 Å³ per formula unit, formation energy −4251 kJ/mol

CrSbO4
Space group P2/m (No. 10), 6 atoms in the conventional cell
Cell: a = 4.690 Å, b = 3.065 Å, c = 5.255 Å, β = 111.53 °
Cr ×1 at 0.0000 0.0000 0.0000; neighbours 6 O at 2.00–2.03 Å
Sb ×1 at 0.0000 0.5000 0.5000; neighbours 6 O at 1.96–2.02 Å
O ×2 at 0.7722 0.0000 0.2619; neighbours 2 Sb at 2.02 Å, 1 Cr at 2.03 Å
O ×2 at 0.7896 0.5000 0.7596; neighbours 1 Sb at 1.96 Å, 2 Cr at 2.00 Å
Volume 70.3 Å³ per formula unit, formation energy −1043 kJ/mol

Cr3Sb5O16
Space group Cm (No. 8), 48 atoms in the conventional cell
Cell: a = 10.427 Å, b = 6.027 Å, c = 9.893 Å, β = 90.03 °
Cr ×4 at 0.0871 0.2560 0.1908; neighbours 6 O at 1.97–2.06 Å
Cr ×2 at 0.6642 0.5000 0.7321; neighbours 6 O at 1.94–2.06 Å
Sb ×2 at 0.1533 0.5000 0.4530; neighbours 3 O at 2.04–2.13 Å
Sb ×2 at 0.8272 0.5000 0.9945; neighbours 6 O at 1.91–2.09 Å
Sb ×2 at 0.3338 0.5000 0.1940; neighbours 6 O at 1.94–2.03 Å
Sb ×4 at 0.9190 0.2462 0.7314; neighbours 6 O at 1.91–2.07 Å
O ×4 at 0.0774 0.2356 0.6346; neighbours 1 Sb at 1.91 Å, 1 Cr at 1.94 Å
O ×2 at 0.0201 0.5000 0.3026; neighbours 2 Cr at 1.97 Å, 1 Sb at 2.04 Å
O ×2 at 0.1728 0.5000 0.0912; neighbours 1 Sb at 1.96 Å, 2 Cr at 1.98 Å
O ×2 at 0.5003 0.5000 0.2805; neighbours 1 Sb at 1.94 Å, 2 Cr at 2.00 Å
O ×2 at 0.5004 0.5000 0.8396; neighbours 1 Cr at 2.01 Å, 2 Sb at 2.02 Å
O ×4 at 0.2402 0.2811 0.3103; neighbours 1 Cr at 1.99 Å, 2 Sb at 2.00–2.13 Å
O ×2 at 0.6680 0.5000 0.0895; neighbours 1 Sb at 1.91 Å, 2 Cr at 2.02 Å
O ×2 at 0.3366 0.5000 0.6362; neighbours 2 Sb at 1.96 Å
O ×4 at 0.7654 0.2842 0.8516; neighbours 2 Sb at 2.01–2.03 Å, 1 Cr at 2.05 Å
O ×2 at 0.8366 0.5000 0.6306; neighbours 2 Sb at 2.02 Å, 1 Cr at 2.06 Å
O ×4 at 0.9147 0.2538 0.0887; neighbours 2 Sb at 1.98–2.03 Å, 1 Cr at 2.06 Å
O ×2 at 0.9790 0.5000 0.8572; neighbours 3 Sb at 2.07–2.09 Å
Volume 310.9 Å³ per formula unit, formation energy −3916 kJ/mol